# InGaAs2 polymorphs (calculated, from a machine-learned potential, ±7 meV/atom)

1) P-4m2, 100.0 Å³ per formula unit, energy above the lowest 0 meV/atom
   In: 4 As at 2.60 Å
   Ga: 4 As at 2.47 Å
   As: 2 Ga at 2.47 Å, 2 In at 2.60 Å
2) R3m, 100.4 Å³ per formula unit, energy above the lowest 9 meV/atom
   In: 4 As at 2.57–2.62 Å
   Ga: 4 As at 2.44–2.51 Å
   As: 1 Ga at 2.44 Å, 3 In at 2.57 Å
   As: 3 Ga at 2.51 Å, 1 In at 2.62 Å

---

# InGe3 polymorphs (±0.6 kcal/mol)

1) Pm-3m, 81.0 Å³ per formula unit, energy above the lowest 0.3 kcal/mol; a = 4.327 Å
   In (0.500, 0.500, 0.500): 12 Ge at 3.06 Å
   Ge (0.000, 0.000, 0.500): 4 In at 3.06 Å

2) I4/mmm, 81.0 Å³ per formula unit, energy above the lowest 0.0 kcal/mol; a = 4.159 Å, c = 9.362 Å
   In (0.500, 0.500, 0.500): 12 Ge at 2.94–3.13 Å
   Ge (0.500, 0.000, 0.750): 4 In at 3.13 Å
   Ge (0.500, 0.500, 0.000): 4 In at 2.94 Å

3) Fm-3m, 80.6 Å³ per formula unit, energy above the lowest 1.2 kcal/mol; a = 6.857 Å
   In (0.500, 0.000, 0.500): 8 Ge at 2.97 Å
   Ge (0.250, 0.750, 0.750): 4 In at 2.97 Å
   Ge (0.000, 0.000, 0.500): no near neighbours

---

# InH3O3 polymorphs (±1.1 kcal/mol)

A) P1, 62.8 Å³ per formula unit, relative energy 8.3 kcal/mol
   In: 6 O at 2.05–2.39 Å
   H: 1 O at 0.97–1.01 Å
   O: 0 to 2 H at 0.97–1.01 Å, 2 In at 2.05–2.39 Å

B) P1, 62.2 Å³ per formula unit, relative energy 12.4 kcal/mol
   In: 6 O at 2.03–2.45 Å
   H: 1 O at 0.98–1.03 Å
   O: 0 to 2 H at 0.98–1.03 Å, 2 In at 2.03–2.45 Å

C) R-3, 62.4 Å³ per formula unit, relative energy 0.0 kcal/mol
   In: 6 O at 2.14–2.18 Å
   H: 1 O at 0.98 Å
   O: 1 H at 0.98 Å, 2 In at 2.14–2.18 Å